# Relaxed crystal structures (calculated, ±5 kJ/mol per atom)

### W2C
Space group P-3m1 (No. 164), 3 atoms in the conventional cell
Cell: a = 3.041 Å, c = 4.648 Å
W ×2 at 0.3333 0.6667 0.7450
C ×1 at 0.0000 0.0000 0.0000
Volume 37.2 Å³ per formula unit, formation energy 13 kJ/mol

### Na6In4Ga4Si3S9O48
Space group P1 (No. 1), 222 atoms in the conventional cell
Cell: a = 8.617 Å, b = 14.796 Å, c = 22.105 Å, α = 89.34 °, β = 89.90 °, γ = 89.84 °
Na: neighbours 5 to 8 O at 2.17–3.05 Å
In: neighbours 6 O at 1.96–2.31 Å
Ga: neighbours 4 to 6 O at 1.75–2.31 Å
Si: neighbours 4 O at 1.60–1.65 Å
S: neighbours 4 O at 1.43–1.51 Å
O: neighbours 0 to 1 Si at 1.60–1.65 Å, 0 to 1 Ga at 1.75–2.31 Å, 0 to 2 Na at 2.17–3.05 Å, 0 to 1 S at 1.43–1.51 Å, 0 to 1 In at 1.96–2.31 Å
Volume 939.4 Å³ per formula unit, formation energy -14229 kJ/mol

### SbF5
Space group P-1 (No. 2), 12 atoms in the conventional cell
Cell: a = 5.023 Å, b = 5.407 Å, c = 7.556 Å, α = 69.07 °, β = 89.86 °, γ = 62.35 °
Sb ×1 at 0.0000 0.0000 0.0000
Sb ×1 at 0.0000 0.0000 0.5000
F ×2 at 0.8600 0.0020 0.7513
F ×2 at 0.3369 0.6235 0.6353
F ×2 at 0.9587 0.3801 0.8672
F ×2 at 0.3967 0.8210 0.9646
F ×2 at 0.2162 0.1831 0.5363
Volume 83.2 Å³ per formula unit, formation energy -1345 kJ/mol

### Li2ZnSiO4
Space group P2_1/c (No. 14), 32 atoms in the conventional cell
Cell: a = 5.006 Å, b = 10.583 Å, c = 7.949 Å, β = 128.44 °
Li ×4 at 0.8152 0.6632 0.0050
Li ×4 at 0.9624 0.5757 0.7604
Zn ×4 at 0.3099 0.6651 0.4999
Si ×4 at 0.5654 0.9129 0.7525
O ×4 at 0.6753 0.6597 0.4688
O ×4 at 0.2441 0.8398 0.5388
O ×4 at 0.8921 0.5893 0.2527
O ×4 at 0.4496 0.4425 0.2454
Volume 82.5 Å³ per formula unit, formation energy -2039 kJ/mol

### LaCeSi2
Space group Pmc2_1 (No. 26), 8 atoms in the conventional cell
Cell: a = 3.954 Å, b = 5.955 Å, c = 8.303 Å
La ×2 at 0.0000 0.3650 0.3205
Ce ×2 at 0.5000 0.1365 0.6804
Si ×2 at 0.5000 0.6371 0.5337
Si ×2 at 0.0000 0.8736 0.4654
Volume 97.8 Å³ per formula unit, formation energy -309 kJ/mol

### K4Ag18Te11
Space group Fm-3m (No. 225), 264 atoms in the conventional cell
Cell: a = 18.560 Å
K ×4 at 0.0000 0.5000 0.0000
K ×24 at 0.0000 0.0000 0.2678
K ×4 at 0.0000 0.0000 0.0000
Ag ×48 at 0.0000 0.6934 0.8066
Ag ×96 at 0.1326 0.6326 0.7423
Te ×32 at 0.1089 0.6089 0.8911
Te ×48 at 0.0000 0.1570 0.1570
Te ×8 at 0.2500 0.7500 0.7500
Volume 799.2 Å³ per formula unit, formation energy -1190 kJ/mol